Crystal structures (calculated, ±0.03 eV per atom)

### RbCu3SnSe4
Space group P-43m (No. 215), 9 atoms in the conventional cell
Cell: a = 6.326 Å
Rb ×1 at 0.5000 0.5000 0.5000; neighbours 4 Se at 3.03 Å
Cu ×3 at 0.0000 0.5000 0.0000; neighbours 4 Se at 2.66 Å
Sn ×1 at 0.0000 0.0000 0.0000; neighbours 4 Se at 2.45 Å
Se ×4 at 0.2239 0.2239 0.2239; neighbours 1 Sn at 2.45 Å, 3 Cu at 2.66 Å, 1 Rb at 3.03 Å
Volume 253.2 Å³ per formula unit, formation energy -3.07 eV per formula unit

### Li3Cr2Fe5O12
Space group C2 (No. 5), 44 atoms in the conventional cell
Cell: a = 4.998 Å, b = 8.880 Å, c = 9.652 Å, β = 101.38 °
Li ×4 at 0.7605 0.9179 0.7605; neighbours 6 O at 1.98–2.21 Å
Li ×2 at 0.5000 0.5797 0.0000; neighbours 6 O at 1.94–2.18 Å
Cr ×2 at 0.0000 0.7483 0.0000; neighbours 6 O at 1.96–2.01 Å
Cr ×2 at 0.5000 0.7462 0.5000; neighbours 6 O at 1.95–2.03 Å
Fe ×2 at 0.0000 0.9201 0.5000; neighbours 6 O at 1.99–2.06 Å
Fe ×4 at 0.2663 0.7438 0.7660; neighbours 6 O at 1.91–2.19 Å
Fe ×2 at 0.0000 0.5798 0.5000; neighbours 6 O at 1.95–2.07 Å
Fe ×2 at 0.5000 0.9337 0.0000; neighbours 6 O at 2.00–2.04 Å
O ×4 at 0.1133 0.7528 0.3851; neighbours 3 Fe at 2.00–2.15 Å, 1 Cr at 2.03 Å, 1 Li at 2.21 Å
O ×4 at 0.3662 0.5880 0.6161; neighbours 3 Fe at 1.95–2.13 Å, 1 Cr at 1.99 Å, 1 Li at 2.19 Å
O ×4 at 0.1374 0.5918 0.8840; neighbours 2 Li at 1.94–2.11 Å, 2 Fe at 1.96–2.00 Å, 1 Cr at 1.99 Å
O ×4 at 0.8701 0.8980 0.1204; neighbours 1 Cr at 1.96 Å, 2 Fe at 1.96–2.01 Å, 2 Li at 1.98–2.16 Å
O ×4 at 0.6220 0.9038 0.3862; neighbours 1 Cr at 1.95 Å, 3 Fe at 1.99–2.19 Å, 1 Li at 2.15 Å
O ×4 at 0.6228 0.7674 0.8804; neighbours 2 Fe at 1.91–2.04 Å, 2 Li at 1.98–2.18 Å, 1 Cr at 2.01 Å
Volume 210.0 Å³ per formula unit, formation energy -42.46 eV per formula unit